# Relaxed crystal structures (computed, ±3 kJ/mol per atom)

### Li2CoV3O8
Space group P4_32_12 (No. 96), 56 atoms in the conventional cell
Cell: a = 8.067 Å, c = 8.339 Å
Li ×8 at 0.7499 0.9959 0.6269; neighbours 4 O at 1.91–1.95 Å
V ×4 at 0.8768 0.1232 0.2500; neighbours 6 O at 1.95–2.04 Å, 2 V at 2.87 Å
V ×8 at 0.8783 0.3633 0.5048; neighbours 6 O at 1.83–1.99 Å, 1 V at 2.87 Å
Co ×4 at 0.8709 0.8709 0.0000; neighbours 6 O at 1.91–1.94 Å
O ×8 at 0.8624 0.1117 0.0059; neighbours 2 V at 1.83–2.04 Å, 1 Li at 1.94 Å, 1 Co at 1.94 Å
O ×8 at 0.8613 0.8826 0.2296; neighbours 1 Co at 1.92 Å, 1 Li at 1.94 Å, 2 V at 1.94 Å
O ×8 at 0.8676 0.6082 0.5169; neighbours 1 Li at 1.95 Å, 3 V at 1.98 Å
O ×8 at 0.8653 0.3802 0.7374; neighbours 1 Li at 1.91 Å, 1 Co at 1.91 Å, 2 V at 1.95 Å
Volume 135.7 Å³ per formula unit, formation energy -3099 kJ/mol

### K2TaF7
Space group Pnma (No. 62), 40 atoms in the conventional cell
Cell: a = 9.924 Å, b = 5.712 Å, c = 11.171 Å
K ×4 at 0.1202 0.2500 0.9442; neighbours 11 F at 2.67–2.88 Å
K ×4 at 0.4772 0.7500 0.8318; neighbours 8 F at 2.68–2.89 Å
Ta ×4 at 0.2463 0.7500 0.1165; neighbours 7 F at 1.94–1.97 Å
F ×8 at 0.3474 0.5278 0.0190; neighbours 1 Ta at 1.95 Å, 3 K at 2.76–2.89 Å
F ×8 at 0.1021 0.5283 0.1519; neighbours 1 Ta at 1.95 Å, 3 K at 2.68–2.82 Å
F ×8 at 0.3262 0.5439 0.2351; neighbours 1 Ta at 1.94 Å, 2 K at 2.67 Å
F ×4 at 0.1400 0.7500 0.9674; neighbours 1 Ta at 1.97 Å, 3 K at 2.76–2.87 Å
Volume 158.3 Å³ per formula unit, formation energy -3258 kJ/mol

### HgS
Space group P6_3mc (No. 186), 4 atoms in the conventional cell
Cell: a = 4.138 Å, c = 6.759 Å
Hg ×2 at 0.6667 0.3333 0.4996; neighbours 4 S at 2.53 Å
S ×2 at 0.6667 0.3333 0.8753; neighbours 4 Hg at 2.53 Å
Volume 50.1 Å³ per formula unit, formation energy -45 kJ/mol
Same arrangement of atoms: InC, SiGe, PdH, MnS

### MnTe2O5
Space group Pbcn (No. 60), 32 atoms in the conventional cell
Cell: a = 7.284 Å, b = 10.866 Å, c = 6.129 Å
Mn ×4 at 0.5000 0.0570 0.2500; neighbours 6 O at 2.15–2.22 Å
Te ×8 at 0.3706 0.3447 0.0164; neighbours 3 O at 1.85–1.98 Å
O ×8 at 0.8432 0.5649 0.9527; neighbours 1 Te at 1.85 Å, 2 Mn at 2.15 Å
O ×8 at 0.6937 0.7891 0.8112; neighbours 1 Te at 1.86 Å, 1 Mn at 2.22 Å
O ×4 at 0.5000 0.4364 0.2500; neighbours 2 Te at 1.98 Å
Volume 121.3 Å³ per formula unit, formation energy -1102 kJ/mol